Lowest-energy products of mixtures of solids, 0 K (calculated)

TmN + NdN: no products of lower energy found
SrS + HgS: no products of lower energy found
4 WTe2 + 5 Cr → 4 W + Cr5Te8   -260 ± 60 kJ/mol